Relaxed crystal structure (computed, ±0.03 eV/atom)

Cu2AlInS4
Space group I-4 (No. 82), 16 atoms in the conventional cell
Cell: a = 5.412 Å, c = 10.733 Å
Al ×2 at 0.0000 0.5000 0.7500
In ×2 at 0.0000 0.0000 0.0000
Cu ×2 at 0.5000 0.0000 0.7500
Cu ×2 at 0.0000 0.0000 0.5000
S ×8 at 0.2545 0.2672 0.8678
Volume 157.2 Å³ per formula unit, formation energy -0.856 eV/atom

---

Relaxed crystal structures (±5 kJ/mol per atom)

### Pb3P2S8
Space group P2_13 (No. 198), 52 atoms in the conventional cell
Cell: a = 10.858 Å
P ×4; neighbours 4 S at 2.03 Å
P ×4; neighbours 4 S at 2.04–2.07 Å
Pb ×12; neighbours 8 S at 2.86–3.48 Å
S ×12; neighbours 1 P at 2.05 Å, 3 Pb at 2.86–3.48 Å
S ×4; neighbours 1 P at 2.07 Å, 3 Pb at 2.94 Å
S ×4; neighbours 1 P at 2.03 Å, 3 Pb at 3.14 Å
S ×12; neighbours 1 P at 2.04 Å, 3 Pb at 2.95–3.19 Å
Volume 320.1 Å³ per formula unit, formation energy -571 kJ/mol

---

### Tb4Ir7Ge6
Space group Im-3m (No. 229), 34 atoms in the conventional cell
Cell: a = 8.321 Å
Tb ×8; neighbours 8 Ir at 2.94–3.60 Å, 6 Ge at 3.00 Å, 6 Tb at 4.16 Å
Ge ×12; neighbours 5 Ir at 2.57–2.65 Å, 4 Tb at 3.00 Å
Ir ×12; neighbours 4 Ge at 2.57 Å, 4 Ir at 2.94 Å, 4 Tb at 2.94 Å
Ir ×2; neighbours 6 Ge at 2.65 Å, 8 Tb at 3.60 Å
Volume 288.1 Å³ per formula unit, formation energy -1506 kJ/mol

---

### K2BeC4O8
Space group Pnma (No. 62), 60 atoms in the conventional cell
Cell: a = 13.224 Å, b = 8.808 Å, c = 6.598 Å
K ×8; neighbours 8 O at 2.70–2.87 Å
Be ×4; neighbours 4 O at 1.62 Å
C ×8; neighbours 2 O at 1.22–1.29 Å, 1 C at 1.55 Å
C ×4; neighbours 2 O at 1.22–1.29 Å, 1 C at 1.55 Å
C ×4; neighbours 2 O at 1.22–1.29 Å, 1 C at 1.55 Å
O ×4; neighbours 1 C at 1.22 Å, 2 K at 2.73 Å
O ×8; neighbours 1 C at 1.22 Å, 2 K at 2.70–2.73 Å
O ×4; neighbours 1 C at 1.22 Å, 2 K at 2.78 Å
O ×8; neighbours 1 C at 1.29 Å, 1 Be at 1.62 Å, 2 K at 2.84–2.87 Å
O ×4; neighbours 1 C at 1.29 Å, 1 Be at 1.62 Å, 2 K at 2.80 Å
O ×4; neighbours 1 C at 1.29 Å, 1 Be at 1.62 Å, 2 K at 2.81 Å
Volume 192.1 Å³ per formula unit, formation energy -2593 kJ/mol

---

### CaV2O4
Space group R3m (No. 160), 42 atoms in the conventional cell
Cell: a = 6.082 Å, c = 15.661 Å
Ca ×3; neighbours 4 O at 2.15–2.20 Å
Ca ×3; neighbours 6 O at 2.23–2.28 Å
V ×9; neighbours 6 O at 1.93–2.24 Å
V ×3; neighbours 4 O at 1.94–1.99 Å
O ×3; neighbours 4 V at 1.99–2.24 Å
O ×3; neighbours 3 V at 2.03 Å, 1 Ca at 2.20 Å
O ×9; neighbours 3 V at 1.94–2.09 Å, 1 Ca at 2.28 Å
O ×9; neighbours 2 V at 1.93 Å, 2 Ca at 2.15–2.23 Å
Volume 83.7 Å³ per formula unit, formation energy -1813 kJ/mol